# Reactions of solids, 0 K (computed, machine-learned potential)

CaF2 + BaTe -> CaTe + BaF2
Formation energies (eV): CaF2 -12.78; BaTe -4.20; CaTe -3.79; BaF2 -12.58.
ΔE = 1×(-3.79) + 1×(-12.58) − 1×(-12.78) − 1×(-4.20) = 0.61 ± 0.15 eV

Ga2O3 + 2 GdCl3 -> 2 GaCl3 + Gd2O3
Formation energies (eV): Ga2O3 -11.388; GdCl3 -10.527; GaCl3 -5.411; Gd2O3 -19.061.
ΔE = 2×(-5.411) + 1×(-19.061) − 1×(-11.388) − 2×(-10.527) ≈ 2.56 ± 0.2 eV

4 LaN + 3 HfF4 -> 4 LaF3 + Hf3N4
Formation energies (eV): LaN -2.821; HfF4 -20.118; LaF3 -17.874; Hf3N4 -12.344.
ΔE = 4×(-17.874) + 1×(-12.344) − 4×(-2.821) − 3×(-20.118) ≈ -12.20 ± 0.8 eV

3 RbCl + AlBr3 -> 3 RbBr + AlCl3
Formation energies (eV): RbCl -4.519; AlBr3 -5.154; RbBr -4.027; AlCl3 -7.366.
ΔE = 3×(-4.027) + 1×(-7.366) − 3×(-4.519) − 1×(-5.154) ≈ -0.74 ± 0.07 eV

2 RbI + BeO -> Rb2O + BeI2
Formation energies (eV): RbI -3.46; BeO -6.33; Rb2O -3.36; BeI2 -2.18.
ΔE = 1×(-3.36) + 1×(-2.18) − 2×(-3.46) − 1×(-6.33) = 7.71 ± 0.1 eV

Ca3N2 + Y2O3 -> 3 CaO + 2 YN
Formation energies (eV): Ca3N2 -4.216; Y2O3 -19.940; CaO -6.584; YN -3.855.
ΔE = 3×(-6.584) + 2×(-3.855) − 1×(-4.216) − 1×(-19.940) ≈ -3.31 ± 0.3 eV

3 CdO + 2 GaI3 -> 3 CdI2 + Ga2O3
Formation energies (eV): CdO -2.662; GaI3 -2.330; CdI2 -2.130; Ga2O3 -11.388.
ΔE = 3×(-2.130) + 1×(-11.388) − 3×(-2.662) − 2×(-2.330) ≈ -5.13 ± 0.2 eV

Ag3N + LuBr3 -> 3 AgBr + LuN
Formation energies (eV): Ag3N 3.303; LuBr3 -7.962; AgBr -0.974; LuN -4.007.
ΔE = 3×(-0.974) + 1×(-4.007) − 1×(3.303) − 1×(-7.962) ≈ -2.27 ± 0.3 eV

2 BaF2 + HfS2 -> 2 BaS + HfF4
Formation energies (eV): BaF2 -12.581; HfS2 -5.339; BaS -4.907; HfF4 -20.118.
ΔE = 2×(-4.907) + 1×(-20.118) − 2×(-12.581) − 1×(-5.339) ≈ 0.57 ± 0.2 eV

3 Ag2O + 2 LaI3 -> 6 AgI + La2O3
Formation energies (eV): Ag2O -0.361; LaI3 -6.978; AgI -0.646; La2O3 -18.572.
ΔE = 6×(-0.646) + 1×(-18.572) − 3×(-0.361) − 2×(-6.978) ≈ -7.41 ± 0.3 eV